# Isostructural J6O7F5, J = V, Mn, Fe and Co, Pm (No. 6) (calculated, machine-learned potential, ±3 kJ/mol per atom)

compound  a (Å)  b (Å)  c (Å)  β (°)  volume per formula unit (Å³)  J–O distance (Å)  formation energy from the elements (kJ/mol)
V6O7F5    4.592  9.056  4.594  92.4   190.9                         1.83              -4787
Mn6O7F5   4.649  8.887  4.660  95.9   191.6                         1.79              -3908
Fe6O7F5   4.619  8.933  4.628  93.4   190.6                         1.85              -3371
Co6O7F5   4.426  8.825  4.436  93.2   173.0                         1.78              -2475

* * *

# Isostructural XAs2O4, X = Mn, Fe, Co, Ni and Cu, P4_2/mbc (No. 135)

| compound | a (Å) | c (Å) | volume per formula unit (Å³) | X–O distance (Å) | formation energy (kJ/mol) |
| --- | --- | --- | --- | --- | --- |
| MnAs2O4 | 8.553 | 5.667 | 103.6 | 2.11 | -1084 |
| FeAs2O4 | 8.432 | 5.567 | 99.0 | 2.07 | -963 |
| CoAs2O4 | 8.323 | 5.589 | 96.8 | 2.04 | -932 |
| NiAs2O4 | 8.196 | 5.589 | 93.9 | 2.01 | -934 |
| CuAs2O4 | 8.543 | 5.526 | 100.8 | 1.94 | -839 |

* * *

# Isostructural EAs3, E = Co, Rh and Ir, Im-3 (No. 204) (±5 kJ/mol per atom)

compound,a (Å),volume per formula unit (Å³),E–As distance (Å),formation energy from the elements (kJ/mol)
CoAs3,8.178,68.4,2.33,-133
RhAs3,8.433,75.0,2.43,-191
IrAs3,8.456,75.6,2.44,-184